# Relaxed crystal structures (computed, from a machine-learned potential, ±0.03 eV per atom)

### SrCa5Mn4Ga2O16
Space group Pm (No. 6), 28 atoms in the conventional cell
Cell: a = 5.331 Å, b = 11.024 Å, c = 5.497 Å, β = 90.03 °
Sr ×1 at 0.4892 0.5000 0.7539; neighbours 12 O at 2.49–3.00 Å
Ca ×2 at 0.9748 0.1911 0.2223; neighbours 8 O at 2.30–2.92 Å
Ca ×2 at 0.4734 0.8099 0.7794; neighbours 8 O at 2.29–2.93 Å
Ca ×1 at 0.9925 0.5000 0.2393; neighbours 12 O at 2.43–3.07 Å
Mn ×2 at 0.4866 0.3294 0.2559; neighbours 6 O at 1.90–2.08 Å
Mn ×2 at 0.9861 0.6706 0.7435; neighbours 6 O at 1.90–2.08 Å
Ga ×1 at 0.4336 0.0000 0.3234; neighbours 4 O at 1.82–1.88 Å
Ga ×1 at 0.9336 0.0000 0.6768; neighbours 4 O at 1.82–1.88 Å
O ×1 at 0.0835 0.0000 0.3696; neighbours 2 Ga at 1.87 Å, 2 Ca at 2.33 Å
O ×1 at 0.5833 0.0000 0.6311; neighbours 2 Ga at 1.87 Å, 2 Ca at 2.32 Å
O ×2 at 0.2347 0.3439 0.0024; neighbours 2 Mn at 1.94 Å, 3 Ca at 2.45–2.51 Å, 1 Sr at 2.58 Å
O ×2 at 0.7424 0.6555 0.0051; neighbours 2 Mn at 1.95 Å, 3 Ca at 2.41–2.55 Å, 1 Sr at 2.58 Å
O ×2 at 0.5129 0.1445 0.1835; neighbours 1 Ga at 1.82 Å, 1 Mn at 2.08 Å, 3 Ca at 2.29–2.92 Å
O ×2 at 0.0130 0.8554 0.8169; neighbours 1 Ga at 1.82 Å, 1 Mn at 2.08 Å, 3 Ca at 2.30–2.93 Å
O ×1 at 0.4863 0.5000 0.3002; neighbours 2 Mn at 1.90 Å, 2 Sr at 2.49–3.00 Å, 2 Ca at 2.65–2.72 Å
O ×1 at 0.9871 0.5000 0.6816; neighbours 2 Mn at 1.91 Å, 2 Ca at 2.43–3.07 Å, 2 Sr at 2.68–2.71 Å
O ×2 at 0.2325 0.3045 0.4947; neighbours 2 Mn at 1.91 Å, 3 Ca at 2.38–2.87 Å, 1 Sr at 2.92 Å
O ×2 at 0.7308 0.6963 0.5084; neighbours 2 Mn at 1.90–1.92 Å, 3 Ca at 2.38–2.97 Å, 1 Sr at 2.86 Å
Volume 323.1 Å³ per formula unit, formation energy -74.55 eV per formula unit

---

### Sr4CaMn2Ga2O10
Space group P1 (No. 1), 19 atoms in the conventional cell
Cell: a = 5.845 Å, b = 6.287 Å, c = 8.624 Å, α = 74.92 °, β = 75.28 °, γ = 82.39 °
Sr ×1 at 0.9436 0.3827 0.2160; neighbours 6 O at 2.42–2.61 Å
Sr ×1 at 0.1216 0.5799 0.7932; neighbours 6 O at 2.46–2.78 Å
Sr ×1 at 0.1622 0.7431 0.3277; neighbours 6 O at 2.35–3.21 Å
Sr ×1 at 0.7516 0.2405 0.6947; neighbours 6 O at 2.47–2.82 Å
Ca ×1 at 0.6091 0.0599 0.1193; neighbours 5 O at 2.23–2.92 Å
Mn ×1 at 0.5993 0.6632 0.9251; neighbours 4 O at 1.99–2.12 Å
Mn ×1 at 0.1376 0.9932 0.9518; neighbours 4 O at 2.02–2.14 Å
Ga ×1 at 0.3182 0.1655 0.5395; neighbours 4 O at 1.78–1.90 Å
Ga ×1 at 0.6117 0.8146 0.4958; neighbours 4 O at 1.80–1.93 Å
O ×1 at 0.7894 0.3664 0.9778; neighbours 1 Mn at 2.05 Å, 1 Ca at 2.23 Å, 3 Sr at 2.47–2.82 Å
O ×1 at 0.8233 0.9054 0.9066; neighbours 2 Mn at 2.09–2.14 Å, 1 Ca at 2.31 Å, 2 Sr at 2.47–2.72 Å
O ×1 at 0.2193 0.0855 0.1370; neighbours 1 Mn at 2.02 Å, 1 Ca at 2.23 Å, 2 Sr at 2.35–2.42 Å
O ×1 at 0.2529 0.6610 0.0276; neighbours 2 Mn at 1.99–2.09 Å, 3 Sr at 2.52–2.68 Å
O ×1 at 0.1021 0.3607 0.4593; neighbours 1 Ga at 1.78 Å, 3 Sr at 2.41–2.53 Å
O ×1 at 0.7113 0.6485 0.6736; neighbours 1 Ga at 1.80 Å, 1 Mn at 2.12 Å, 2 Sr at 2.51–2.78 Å
O ×1 at 0.7201 0.7333 0.3022; neighbours 1 Ga at 1.81 Å, 1 Ca at 2.37 Å, 3 Sr at 2.59–3.21 Å
O ×1 at 0.3143 0.2095 0.7429; neighbours 1 Ga at 1.84 Å, 1 Mn at 2.08 Å, 2 Sr at 2.51–2.54 Å
O ×1 at 0.6421 0.1293 0.4348; neighbours 2 Ga at 1.89–1.93 Å, 2 Sr at 2.59–2.75 Å, 1 Ca at 2.92 Å
O ×1 at 0.2774 0.8673 0.5465; neighbours 2 Ga at 1.89 Å, 2 Sr at 2.46–2.48 Å
Volume 295.2 Å³ per formula unit, formation energy -49.71 eV per formula unit